## Crystal structures (calculated, from a machine-learned potential, ±3 kJ/mol per atom)

Cs2HgAlF6
Space group Fm-3m (No. 225), 40 atoms in the conventional cell
Cell: a = 8.830 Å
Cs ×8 at 0.2500 0.7500 0.7500; neighbours 12 F at 3.15 Å
Al ×4 at 0.5000 0.5000 0.0000; neighbours 6 F at 1.82 Å
Hg ×4 at 0.5000 0.5000 0.5000; neighbours 6 F at 2.60 Å
F ×24 at 0.5000 0.0000 0.7059; neighbours 1 Al at 1.82 Å, 1 Hg at 2.60 Å, 4 Cs at 3.15 Å
Volume 172.1 Å³ per formula unit, formation energy -2836 kJ/mol
Same arrangement of atoms: Cs2NaAlF6, RbK2IrF6, K2HgScF6

---

CuN6Br2
Space group P1 (No. 1), 9 atoms in the conventional cell
Cell: a = 4.155 Å, b = 5.793 Å, c = 7.674 Å, α = 98.24 °, β = 101.80 °, γ = 107.00 °
Cu ×1 at 0.9072 0.8956 0.8108; neighbours 4 N at 1.91–2.15 Å, 3 Br at 2.83–3.11 Å
Br ×1 at 0.1641 0.6613 0.5482; neighbours 2 N at 1.84–1.90 Å, 2 Cu at 2.83–3.11 Å
Br ×1 at 0.5868 0.2737 0.6919; neighbours 2 N at 2.19–2.29 Å, 1 Cu at 3.03 Å
N ×1 at 0.7437 0.6236 0.6047; neighbours 2 Br at 1.84–2.19 Å, 1 Cu at 1.91 Å
N ×1 at 0.0843 0.1946 0.2045; neighbours 1 N at 1.10 Å
N ×1 at 0.4045 0.8996 0.7698; neighbours 2 Br at 1.90–2.29 Å, 2 Cu at 2.06–2.15 Å
N ×1 at 0.0513 0.1059 0.0627; neighbours 1 N at 1.10 Å, 1 Cu at 2.00 Å
N ×1 at 0.6184 0.6197 0.1504; neighbours 1 N at 1.10 Å
N ×1 at 0.4396 0.7259 0.1570; neighbours 1 N at 1.10 Å
Volume 168.8 Å³ per formula unit, formation energy 669 kJ/mol

---

NaLi5Fe2C2P2O14
Space group P1 (No. 1), 52 atoms in the conventional cell
Cell: a = 6.346 Å, b = 8.467 Å, c = 10.059 Å, α = 95.38 °, β = 92.91 °, γ = 91.98 °
Na ×1 at 0.1976 0.0851 0.1101; neighbours 6 O at 2.12–2.75 Å
Na ×1 at 0.5154 0.7416 0.6339; neighbours 7 O at 2.21–2.82 Å
Li ×1 at 0.2561 0.1014 0.5984; neighbours 4 O at 1.92–2.13 Å
Li ×1 at 0.0332 0.2736 0.3700; neighbours 4 O at 1.98–2.06 Å
Li ×1 at 0.5084 0.2650 0.3244; neighbours 4 O at 1.97–2.12 Å
Li ×1 at 0.0390 0.2670 0.8606; neighbours 4 O at 1.97–2.14 Å
Li ×1 at 0.5034 0.2632 0.8196; neighbours 5 O at 1.97–2.40 Å
Li ×1 at 0.4910 0.7443 0.1771; neighbours 5 O at 1.94–2.43 Å
Li ×1 at 0.9649 0.7246 0.1344; neighbours 5 O at 1.97–2.47 Å
Li ×1 at 0.9818 0.7255 0.6371; neighbours 5 O at 1.94–2.33 Å
Li ×1 at 0.7498 0.8989 0.4008; neighbours 4 O at 1.90–2.14 Å
Li ×1 at 0.7490 0.8920 0.9022; neighbours 4 O at 1.92–2.20 Å
Fe ×1 at 0.7569 0.3384 0.0967; neighbours 6 O at 2.03–2.35 Å
Fe ×1 at 0.7534 0.3323 0.5993; neighbours 6 O at 2.01–2.31 Å
Fe ×1 at 0.2253 0.6636 0.3953; neighbours 6 O at 2.04–2.29 Å
Fe ×1 at 0.2472 0.6641 0.8963; neighbours 6 O at 2.02–2.25 Å
P ×1 at 0.2532 0.4203 0.1409; neighbours 4 O at 1.52–1.54 Å
P ×1 at 0.2432 0.4073 0.6390; neighbours 4 O at 1.51–1.55 Å
P ×1 at 0.7376 0.5888 0.3574; neighbours 4 O at 1.52–1.55 Å
P ×1 at 0.7470 0.5851 0.8577; neighbours 4 O at 1.52–1.55 Å
C ×1 at 0.7625 0.0412 0.1648; neighbours 3 O at 1.28–1.30 Å
C ×1 at 0.7719 0.0427 0.6687; neighbours 3 O at 1.27–1.30 Å
C ×1 at 0.2470 0.9649 0.3529; neighbours 3 O at 1.28–1.30 Å
C ×1 at 0.2506 0.9520 0.8288; neighbours 3 O at 1.28 Å
O ×1 at 0.2650 0.1123 0.3352; neighbours 1 C at 1.28 Å, 2 Li at 1.99–2.06 Å, 1 Na at 2.27 Å
O ×1 at 0.2628 0.0958 0.7969; neighbours 1 C at 1.29 Å, 3 Li at 2.00–2.14 Å
O ×1 at 0.7713 0.0635 0.0413; neighbours 1 C at 1.28 Å, 1 Li at 1.92 Å, 1 Fe at 2.35 Å, 1 Na at 2.75 Å
O ×1 at 0.7418 0.0604 0.5441; neighbours 1 C at 1.28 Å, 1 Li at 1.90 Å, 1 Fe at 2.31 Å
O ×1 at 0.7857 0.1644 0.2519; neighbours 1 C at 1.30 Å, 2 Li at 2.06–2.12 Å, 1 Fe at 2.25 Å
O ×1 at 0.7828 0.1693 0.7525; neighbours 1 C at 1.30 Å, 2 Li at 2.02–2.09 Å, 1 Fe at 2.17 Å
O ×1 at 0.0697 0.3267 0.0586; neighbours 1 P at 1.54 Å, 1 Li at 2.01 Å, 1 Fe at 2.04 Å, 1 Na at 2.32 Å
O ×1 at 0.4454 0.3137 0.1310; neighbours 1 P at 1.54 Å, 1 Fe at 2.03 Å, 1 Li at 2.05 Å, 1 Na at 2.44 Å
O ×1 at 0.0634 0.2973 0.5683; neighbours 1 P at 1.55 Å, 2 Li at 1.98–2.13 Å, 1 Fe at 2.04 Å
O ×1 at 0.4411 0.3075 0.6222; neighbours 1 P at 1.55 Å, 1 Fe at 2.01 Å, 2 Li at 2.06–2.08 Å
O ×1 at 0.2013 0.4388 0.2896; neighbours 1 P at 1.54 Å, 1 Li at 1.99 Å, 1 Fe at 2.09 Å
O ×1 at 0.7087 0.4292 0.4131; neighbours 1 P at 1.52 Å, 1 Li at 1.97 Å, 1 Fe at 2.12 Å
O ×1 at 0.2126 0.4334 0.7901; neighbours 1 P at 1.54 Å, 2 Li at 1.97–2.40 Å, 1 Fe at 2.14 Å
O ×1 at 0.7023 0.4261 0.9116; neighbours 1 P at 1.52 Å, 1 Li at 1.97 Å, 1 Fe at 2.09 Å
O ×1 at 0.2924 0.5829 0.0914; neighbours 1 P at 1.52 Å, 2 Li at 1.94–2.47 Å, 1 Fe at 2.15 Å
O ×1 at 0.7795 0.5676 0.2079; neighbours 1 P at 1.54 Å, 2 Li at 1.97–2.43 Å, 1 Fe at 2.14 Å
O ×1 at 0.2567 0.5631 0.5773; neighbours 1 P at 1.51 Å, 1 Fe at 2.09 Å, 1 Na at 2.21 Å, 1 Li at 2.33 Å
O ×1 at 0.7915 0.5610 0.7079; neighbours 1 P at 1.54 Å, 1 Li at 2.02 Å, 1 Fe at 2.13 Å, 1 Na at 2.50 Å
O ×1 at 0.5427 0.6926 0.3747; neighbours 1 P at 1.55 Å, 1 Fe at 2.04 Å, 2 Li at 2.09–2.14 Å, 1 Na at 2.62 Å
O ×1 at 0.9163 0.6950 0.4339; neighbours 1 P at 1.55 Å, 1 Fe at 2.04 Å, 2 Li at 2.05–2.10 Å
O ×1 at 0.5601 0.6951 0.8735; neighbours 1 P at 1.54 Å, 1 Li at 2.01 Å, 1 Fe at 2.02 Å, 1 Na at 2.48 Å
O ×1 at 0.9330 0.6819 0.9360; neighbours 1 P at 1.55 Å, 2 Li at 1.99–2.20 Å, 1 Fe at 2.06 Å
O ×1 at 0.2142 0.8584 0.2516; neighbours 1 C at 1.30 Å, 2 Li at 2.15–2.17 Å, 1 Fe at 2.29 Å, 1 Na at 2.50 Å
O ×1 at 0.2206 0.8347 0.7384; neighbours 1 C at 1.28 Å, 1 Li at 1.94 Å, 1 Fe at 2.25 Å, 1 Na at 2.32 Å
O ×1 at 0.2603 0.9182 0.4702; neighbours 1 C at 1.28 Å, 1 Li at 1.92 Å, 1 Fe at 2.22 Å, 1 Na at 2.82 Å
O ×1 at 0.2713 0.9194 0.9499; neighbours 1 C at 1.28 Å, 1 Na at 2.12 Å, 1 Fe at 2.18 Å
O ×1 at 0.7354 0.9023 0.2034; neighbours 1 C at 1.28 Å, 3 Li at 1.99–2.22 Å
O ×1 at 0.7869 0.9065 0.7114; neighbours 1 C at 1.27 Å, 2 Li at 1.96–2.11 Å, 1 Na at 2.24 Å
Volume 268.5 Å³ per formula unit, formation energy -5553 kJ/mol

---

Nd3Sc2Fe3O12
Space group Ia-3d (No. 230), 160 atoms in the conventional cell
Cell: a = 12.708 Å
Nd ×24 at 0.6250 0.5000 0.7500; neighbours 8 O at 2.42–2.51 Å
Sc ×16 at 0.0000 0.0000 0.0000; neighbours 6 O at 2.10 Å
Fe ×24 at 0.8750 0.5000 0.7500; neighbours 4 O at 1.88 Å
O ×96 at 0.0972 0.1935 0.2787; neighbours 1 Fe at 1.88 Å, 1 Sc at 2.10 Å, 2 Nd at 2.42–2.51 Å
Volume 256.5 Å³ per formula unit, formation energy -6016 kJ/mol
Same arrangement of atoms: Li3Gd3Te2O12, Ca3Ti2Si3O12, Mg3Bi2Ge3O12, Mg3W2Si3O12

---

La7Fe2O16
Space group P1 (No. 1), 25 atoms in the conventional cell
Cell: a = 6.889 Å, b = 7.485 Å, c = 7.497 Å, α = 91.30 °, β = 105.66 °, γ = 104.97 °
La ×1 at 0.7542 0.1951 0.1849; neighbours 9 O at 2.42–3.02 Å
La ×1 at 0.7260 0.1843 0.6796; neighbours 9 O at 2.32–2.71 Å
La ×1 at 0.2704 0.3272 0.8332; neighbours 9 O at 2.29–2.77 Å
La ×1 at 0.7234 0.6871 0.6677; neighbours 9 O at 2.48–3.04 Å
La ×1 at 0.7264 0.6786 0.1774; neighbours 9 O at 2.26–2.78 Å
La ×1 at 0.2676 0.8064 0.3068; neighbours 9 O at 2.29–2.86 Å
La ×1 at 0.2710 0.8172 0.8184; neighbours 9 O at 2.37–2.61 Å
Fe ×1 at 0.0090 0.0060 0.0044; neighbours 6 O at 1.77–2.10 Å
Fe ×1 at 0.0151 0.4972 0.4999; neighbours 6 O at 1.77–1.98 Å
O ×1 at 0.3048 0.0615 0.0692; neighbours 1 Fe at 1.89 Å, 4 La at 2.51–2.87 Å
O ×1 at 0.9855 0.9902 0.2336; neighbours 1 Fe at 1.77 Å, 3 La at 2.45–2.61 Å
O ×1 at 0.9952 0.9988 0.7566; neighbours 1 Fe at 1.83 Å, 4 La at 2.53–2.63 Å
O ×1 at 0.3652 0.0731 0.6190; neighbours 4 La at 2.32–2.86 Å
O ×1 at 0.6277 0.3905 0.9264; neighbours 5 La at 2.29–3.04 Å
O ×1 at 0.9968 0.2568 0.5086; neighbours 1 Fe at 1.77 Å, 3 La at 2.49–2.59 Å
O ×1 at 0.9896 0.2381 0.9918; neighbours 1 Fe at 1.78 Å, 3 La at 2.42–2.49 Å
O ×1 at 0.7065 0.4263 0.4203; neighbours 1 Fe at 1.97 Å, 4 La at 2.59–2.69 Å
O ×1 at 0.3233 0.5884 0.5993; neighbours 1 Fe at 1.98 Å, 4 La at 2.50–2.77 Å
O ×1 at 0.9917 0.5041 0.7386; neighbours 1 Fe at 1.84 Å, 4 La at 2.53–2.56 Å
O ×1 at 0.0050 0.4993 0.2609; neighbours 1 Fe at 1.78 Å, 3 La at 2.42–2.57 Å
O ×1 at 0.3778 0.6340 0.0602; neighbours 4 La at 2.26–2.64 Å
O ×1 at 0.6249 0.8943 0.4255; neighbours 5 La at 2.29–3.02 Å
O ×1 at 0.9837 0.7564 0.9862; neighbours 1 Fe at 1.83 Å, 4 La at 2.52–2.60 Å
O ×1 at 0.6793 0.9292 0.9120; neighbours 1 Fe at 2.10 Å, 5 La at 2.61–2.78 Å
O ×1 at 0.0039 0.7410 0.5008; neighbours 1 Fe at 1.85 Å, 4 La at 2.53–2.59 Å
Volume 357.8 Å³ per formula unit, formation energy -6883 kJ/mol

---

Na3Zr2Si2PO12
Space group P1 (No. 1), 40 atoms in the conventional cell
Cell: a = 9.021 Å, b = 9.022 Å, c = 9.126 Å, α = 118.55 °, β = 90.00 °, γ = 119.97 °
Na ×1 at 0.6874 0.6329 0.4277; neighbours 6 O at 2.33–3.04 Å
Na ×1 at 0.9464 0.6358 0.9164; neighbours 6 O at 2.30–3.02 Å
Na ×1 at 0.3109 0.3618 0.5823; neighbours 6 O at 2.31–2.98 Å
Na ×1 at 0.4040 0.0073 0.2560; neighbours 8 O at 2.38–2.66 Å
Na ×1 at 0.6178 0.0147 0.7599; neighbours 8 O at 2.41–2.75 Å
Na ×1 at 0.0561 0.3678 0.0743; neighbours 5 O at 2.34–2.56 Å
Zr ×1 at 0.8478 0.1969 0.5582; neighbours 6 O at 1.99–2.16 Å
Zr ×1 at 0.3571 0.2111 0.0572; neighbours 6 O at 1.98–2.24 Å
Zr ×1 at 0.6533 0.8021 0.9398; neighbours 6 O at 2.01–2.16 Å
Zr ×1 at 0.1458 0.7974 0.4379; neighbours 6 O at 2.01–2.17 Å
Si ×1 at 0.7538 0.2804 0.2351; neighbours 4 O at 1.62 Å
Si ×1 at 0.9581 0.0023 0.7501; neighbours 4 O at 1.62 Å
Si ×1 at 0.5292 0.2810 0.7345; neighbours 4 O at 1.62 Å
Si ×1 at 0.4745 0.7231 0.2617; neighbours 4 O at 1.62 Å
P ×1 at 0.0467 0.0007 0.2484; neighbours 4 O at 1.52–1.54 Å
P ×1 at 0.2488 0.7201 0.7596; neighbours 4 O at 1.53 Å
O ×1 at 0.8943 0.8881 0.0828; neighbours 1 P at 1.53 Å, 1 Zr at 2.09 Å, 1 Na at 2.34 Å
O ×1 at 0.9958 0.8778 0.5741; neighbours 1 Si at 1.62 Å, 1 Zr at 2.01 Å, 1 Na at 2.33 Å
O ×1 at 0.9337 0.4981 0.2894; neighbours 1 Si at 1.62 Å, 1 Zr at 2.03 Å, 2 Na at 2.35–3.04 Å
O ×1 at 0.7383 0.1047 0.0477; neighbours 1 Si at 1.63 Å, 1 Zr at 2.09 Å, 2 Na at 2.41–2.56 Å
O ×1 at 0.5772 0.2861 0.2227; neighbours 1 Si at 1.63 Å, 1 Zr at 2.09 Å, 2 Na at 2.36–2.38 Å
O ×1 at 0.7620 0.2289 0.3809; neighbours 1 Si at 1.62 Å, 1 Zr at 1.99 Å, 1 Na at 2.66 Å
O ×1 at 0.9424 0.1754 0.7527; neighbours 1 Si at 1.63 Å, 1 Zr at 2.10 Å, 2 Na at 2.46–2.56 Å
O ×1 at 0.7159 0.2972 0.7194; neighbours 1 Si at 1.63 Å, 1 Zr at 2.05 Å, 2 Na at 2.30–2.46 Å
O ×1 at 0.5634 0.4991 0.7966; neighbours 1 Si at 1.62 Å, 1 Zr at 2.05 Å, 2 Na at 2.33–3.02 Å
O ×1 at 0.5296 0.7799 0.1182; neighbours 1 Si at 1.62 Å, 1 Zr at 2.01 Å, 1 Na at 2.63 Å
O ×1 at 0.2278 0.1575 0.2494; neighbours 1 P at 1.53 Å, 1 Zr at 2.22 Å, 2 Na at 2.54–2.57 Å
O ×1 at 0.6365 0.8980 0.4486; neighbours 1 Si at 1.63 Å, 1 Zr at 2.05 Å, 2 Na at 2.55–2.58 Å
O ×1 at 0.3667 0.1049 0.5492; neighbours 1 Si at 1.62 Å, 1 Zr at 2.12 Å, 2 Na at 2.47–2.49 Å
O ×1 at 0.7653 0.8336 0.7468; neighbours 1 Si at 1.63 Å, 1 Zr at 2.10 Å, 2 Na at 2.44–2.54 Å
O ×1 at 0.4784 0.2213 0.8777; neighbours 1 Si at 1.62 Å, 1 Zr at 1.98 Å, 1 Na at 2.58 Å
O ×1 at 0.4417 0.5068 0.2055; neighbours 1 Si at 1.62 Å, 1 Zr at 2.01 Å, 1 Na at 2.37 Å
O ×1 at 0.2907 0.7116 0.2787; neighbours 1 Si at 1.62 Å, 1 Zr at 2.09 Å, 2 Na at 2.34–2.45 Å
O ×1 at 0.0621 0.8356 0.2423; neighbours 1 P at 1.54 Å, 1 Zr at 2.17 Å, 2 Na at 2.49–2.64 Å
O ×1 at 0.2478 0.7704 0.6219; neighbours 1 P at 1.53 Å, 1 Zr at 2.08 Å, 1 Na at 2.75 Å
O ×1 at 0.4131 0.7102 0.7750; neighbours 1 P at 1.54 Å, 1 Zr at 2.16 Å, 2 Na at 2.38–2.50 Å
O ×1 at 0.2613 0.8845 0.9362; neighbours 1 P at 1.54 Å, 1 Zr at 2.24 Å, 2 Na at 2.53–2.62 Å
O ×1 at 0.0787 0.5128 0.7036; neighbours 1 P at 1.53 Å, 1 Zr at 2.16 Å, 2 Na at 2.39–2.98 Å
O ×1 at 0.0109 0.1157 0.4152; neighbours 1 P at 1.52 Å, 1 Zr at 2.14 Å, 1 Na at 2.31 Å
O ×1 at 0.1180 0.1207 0.9257; neighbours 1 Si at 1.62 Å, 1 Zr at 2.02 Å, 1 Na at 2.34 Å
Volume 268.3 Å³ per formula unit, formation energy -5947 kJ/mol